## Crystal structures (calculated, from a machine-learned potential, ±5 kJ/mol per atom)

### IrH22C3N6O8
Space group Pnnm (No. 58), 160 atoms in the conventional cell
Cell: a = 9.689 Å, b = 10.252 Å, c = 13.114 Å
H ×8 at 0.6537 0.5120 0.3340
H ×8 at 0.6100 0.3570 0.3532
H ×8 at 0.7354 0.4239 0.4190
H ×8 at 0.5620 0.7374 0.4377
H ×4 at 0.6948 0.6755 0.5000
H ×8 at 0.0195 0.8558 0.3346
H ×8 at 0.9193 0.7797 0.4167
H ×8 at 0.8549 0.8985 0.3487
H ×8 at 0.7466 0.0618 0.4377
H ×4 at 0.8170 0.1846 0.5000
H ×8 at 0.7723 0.6487 0.2216
H ×8 at 0.6738 0.7471 0.2763
Ir ×2 at 0.5000 0.5000 0.5000
Ir ×2 at 0.0000 0.0000 0.5000
C ×4 at 0.9971 0.5760 0.5000
C ×8 at 0.5268 0.9283 0.3284
N ×8 at 0.6400 0.4411 0.3881
N ×4 at 0.5899 0.6842 0.5000
N ×8 at 0.9415 0.8692 0.3862
N ×4 at 0.8044 0.0855 0.5000
O ×4 at 0.8797 0.6273 0.5000
O ×4 at 0.1097 0.6365 0.5000
O ×8 at 0.6549 0.9119 0.3261
O ×8 at 0.4382 0.8390 0.3335
O ×8 at 0.6789 0.6586 0.2488
Volume 325.7 Å³ per formula unit, formation energy -2807 kJ/mol

---

### K2ReBr6
Space group Fm-3m (No. 225), 36 atoms in the conventional cell
Cell: a = 10.266 Å
K ×8 at 0.2500 0.7500 0.7500
Re ×4 at 0.0000 0.0000 0.0000
Br ×24 at 0.0000 0.7439 0.5000
Volume 270.5 Å³ per formula unit, formation energy -986 kJ/mol
Same arrangement of atoms: Sr2OsH6, Rb2TcI6, K2RuCl6, Cs2TiCl6

---

### Sc2AlGa
Space group Imm2 (No. 44), 8 atoms in the conventional cell
Cell: a = 3.171 Å, b = 8.646 Å, c = 6.027 Å
Sc ×4 at 0.0000 0.7807 0.8438
Al ×2 at 0.5000 0.0000 0.5903
Ga ×2 at 0.0000 0.0000 0.2220
Volume 82.6 Å³ per formula unit, formation energy -119 kJ/mol

---

### BaUSe2O8
Space group Pc (No. 7), 48 atoms in the conventional cell
Cell: a = 7.856 Å, b = 9.196 Å, c = 12.848 Å, β = 113.30 °
Ba ×2 at 0.3249 0.6143 0.8112
Ba ×2 at 0.6546 0.9204 0.1693
U ×2 at 0.2002 0.9075 0.2419
U ×2 at 0.7824 0.6129 0.7504
Se ×2 at 0.0406 0.9109 0.8967
Se ×2 at 0.9352 0.3901 0.6184
Se ×2 at 0.3411 0.6826 0.5134
Se ×2 at 0.6722 0.2538 0.9541
O ×2 at 0.4948 0.3882 0.9525
O ×2 at 0.5369 0.7969 0.9690
O ×2 at 0.0174 0.9096 0.3622
O ×2 at 0.1544 0.8694 0.8102
O ×2 at 0.8225 0.8497 0.8159
O ×2 at 0.7985 0.3697 0.6935
O ×2 at 0.9591 0.9006 0.1239
O ×2 at 0.6852 0.4518 0.3534
O ×2 at 0.1522 0.3477 0.7161
O ×2 at 0.0227 0.4044 0.3590
O ×2 at 0.9424 0.4228 0.1303
O ×2 at 0.4321 0.2683 0.5165
O ×2 at 0.4810 0.6403 0.6555
O ×2 at 0.5273 0.1411 0.8553
O ×2 at 0.7066 0.1814 0.0783
O ×2 at 0.3157 0.9930 0.1530
Volume 213.1 Å³ per formula unit, formation energy -2246 kJ/mol

---

### CrTc2Si
Space group P4/mmm (No. 123), 4 atoms in the conventional cell
Cell: a = 4.172 Å, c = 2.966 Å
Cr ×1 at 0.5000 0.5000 0.5000
Si ×1 at 0.0000 0.0000 0.5000
Tc ×2 at 0.0000 0.5000 0.0000
Volume 51.6 Å³ per formula unit, formation energy -85 kJ/mol
Same arrangement of atoms: Hf2MoZn, Y2IrCd, Sc2CoNi, Sc2CuAg

---

### ZnCoTi2O7
Space group P2_1/c (No. 14), 88 atoms in the conventional cell
Cell: a = 6.710 Å, b = 14.346 Å, c = 11.190 Å, β = 110.99 °
Ti ×4 at 0.8818 0.9018 0.9874
Ti ×4 at 0.4166 0.0321 0.6710
Ti ×4 at 0.5038 0.7315 0.8197
Ti ×4 at 0.9235 0.1022 0.4552
Zn ×4 at 0.0536 0.5400 0.7825
Zn ×4 at 0.2968 0.8967 0.8943
Co ×4 at 0.6304 0.6419 0.1142
Co ×4 at 0.9622 0.7554 0.2596
O ×4 at 0.8168 0.0226 0.9980
O ×4 at 0.0055 0.8389 0.8791
O ×4 at 0.9653 0.8592 0.1520
O ×4 at 0.6362 0.3555 0.8902
O ×4 at 0.0074 0.3462 0.1123
O ×4 at 0.0973 0.3311 0.8734
O ×4 at 0.3192 0.4731 0.7995
O ×4 at 0.7906 0.4704 0.7708
O ×4 at 0.8227 0.5128 0.0006
O ×4 at 0.4906 0.8799 0.2144
O ×4 at 0.6848 0.7427 0.2170
O ×4 at 0.6052 0.6551 0.4179
O ×4 at 0.2417 0.7396 0.2890
O ×4 at 0.5463 0.8627 0.4385
Volume 125.7 Å³ per formula unit, formation energy -2301 kJ/mol

---

### Nb6AlGa
Space group Pm-3 (No. 200), 8 atoms in the conventional cell
Cell: a = 5.156 Å
Nb ×6 at 0.0000 0.5000 0.7472
Al ×1 at 0.5000 0.5000 0.5000
Ga ×1 at 0.0000 0.0000 0.0000
Volume 137.1 Å³ per formula unit, formation energy -161 kJ/mol
Same arrangement of atoms: Nb6OsAu, Mo6AlSi, Nb6SiGe, Nb6AlSn

---

### LiLa3
Space group P6_3/mmc (No. 194), 8 atoms in the conventional cell
Cell: a = 7.337 Å, c = 5.686 Å
Li ×2 at 0.3333 0.6667 0.7500
La ×6 at 0.1727 0.3455 0.2500
Volume 132.5 Å³ per formula unit, formation energy 63 kJ/mol
Same arrangement of atoms: Ba3Te, Dy3Al


## Crystal structures (±0.05 eV/atom)

Cu2La3S7
Space group P1 (No. 1), 24 atoms in the conventional cell
Cell: a = 5.443 Å, b = 10.318 Å, c = 10.372 Å, α = 60.74 °, β = 87.12 °, γ = 89.95 °
La ×1 at 0.9870 0.3643 0.8159; neighbours 9 S at 2.83–3.47 Å
La ×1 at 0.9780 0.8099 0.8212; neighbours 9 S at 2.84–3.64 Å
La ×1 at 0.4494 0.6329 0.1820; neighbours 9 S at 2.87–3.32 Å
La ×1 at 0.9587 0.8240 0.3640; neighbours 9 S at 2.88–3.47 Å
La ×1 at 0.4580 0.1878 0.1843; neighbours 9 S at 2.87–3.37 Å
La ×1 at 0.4793 0.1799 0.6343; neighbours 9 S at 2.84–3.44 Å
Cu ×1 at 0.4229 0.6890 0.5924; neighbours 3 S at 2.27–2.29 Å
Cu ×1 at 0.8788 0.4085 0.3159; neighbours 3 S at 2.24–2.34 Å
Cu ×1 at 0.9747 0.0021 0.9974; neighbours 3 S at 2.27 Å
Cu ×1 at 0.4758 0.0034 0.9943; neighbours 3 S at 2.26 Å
S ×1 at 0.9694 0.1274 0.1266; neighbours 1 Cu at 2.27 Å, 4 La at 2.88–2.95 Å
S ×1 at 0.9802 0.1230 0.7455; neighbours 1 Cu at 2.28 Å, 4 La at 2.84–2.96 Å
S ×1 at 0.4772 0.8685 0.8747; neighbours 1 Cu at 2.27 Å, 4 La at 2.88–2.95 Å
S ×1 at 0.9627 0.7491 0.1290; neighbours 1 Cu at 2.28 Å, 4 La at 2.87–2.96 Å
S ×1 at 0.4667 0.8784 0.2447; neighbours 1 Cu at 2.26 Å, 4 La at 2.91–2.94 Å
S ×1 at 0.4848 0.2561 0.8742; neighbours 1 Cu at 2.27 Å, 4 La at 2.87–2.95 Å
S ×1 at 0.8113 0.6578 0.6745; neighbours 1 Cu at 2.28 Å, 3 La at 2.83–2.88 Å
S ×1 at 0.2604 0.3219 0.3519; neighbours 1 Cu at 2.24 Å, 3 La at 2.87–2.96 Å
S ×1 at 0.6630 0.0183 0.4807; neighbours 1 S at 2.11 Å, 4 La at 2.96–3.64 Å
S ×1 at 0.7200 0.4815 0.4808; neighbours 1 S at 2.16 Å, 1 Cu at 2.31 Å, 4 La at 2.98–3.47 Å
S ×1 at 0.3036 0.9233 0.5340; neighbours 1 S at 2.11 Å, 1 Cu at 2.29 Å, 4 La at 3.07–3.44 Å
S ×1 at 0.7963 0.4675 0.0740; neighbours 1 S at 2.11 Å, 1 Cu at 2.34 Å, 4 La at 3.06–3.45 Å
S ×1 at 0.3401 0.5217 0.5176; neighbours 1 S at 2.16 Å, 1 Cu at 2.27 Å, 4 La at 3.11–3.47 Å
S ×1 at 0.1657 0.5041 0.9902; neighbours 1 S at 2.11 Å, 4 La at 2.97–3.34 Å
Volume 253.7 Å³ per formula unit, formation energy -1.648 eV/atom

---

Ba2NbVO6
Space group P4_2/mnm (No. 136), 20 atoms in the conventional cell
Cell: a = 5.705 Å, c = 8.014 Å
Ba ×4 at 0.0000 0.5000 0.2500; neighbours 12 O at 2.84 Å
Nb ×2 at 0.0000 0.0000 0.0000; neighbours 6 O at 1.97–2.01 Å
V ×2 at 0.5000 0.5000 0.0000; neighbours 6 O at 2.01–2.06 Å
O ×4 at 0.7505 0.7505 0.0000; neighbours 1 Nb at 2.01 Å, 1 V at 2.02 Å, 4 Ba at 2.84 Å
O ×4 at 0.2553 0.2553 0.5000; neighbours 1 Nb at 1.97 Å, 1 V at 2.06 Å, 4 Ba at 2.84 Å
O ×4 at 0.0000 0.0000 0.7505; neighbours 1 Nb at 2.00 Å, 1 V at 2.01 Å, 4 Ba at 2.85 Å
Volume 130.4 Å³ per formula unit, formation energy -3.141 eV/atom
Same arrangement of atoms: Sr2CrZrO6

---

Nd3TaO7
Space group Cmcm (No. 63), 44 atoms in the conventional cell
Cell: a = 7.540 Å, b = 10.771 Å, c = 7.656 Å
Nd ×4 at 0.0000 0.0000 0.5000; neighbours 8 O at 2.36–2.67 Å
Nd ×8 at 0.2661 0.7668 0.2500; neighbours 7 O at 2.27–2.59 Å
Ta ×4 at 0.5000 0.0000 0.5000; neighbours 6 O at 1.98–2.01 Å
O ×4 at 0.0000 0.5567 0.7500; neighbours 2 Ta at 2.01 Å, 2 Nd at 2.59 Å
O ×4 at 0.0000 0.1346 0.2500; neighbours 4 Nd at 2.27–2.40 Å
O ×4 at 0.0000 0.1286 0.7500; neighbours 4 Nd at 2.30–2.36 Å
O ×16 at 0.6932 0.8772 0.9715; neighbours 1 Ta at 1.98 Å, 3 Nd at 2.36–2.67 Å
Volume 155.4 Å³ per formula unit, formation energy -3.674 eV/atom

---

Tm3Ga5
Space group Pnma (No. 62), 32 atoms in the conventional cell
Cell: a = 11.220 Å, b = 9.531 Å, c = 5.968 Å
Tm ×4 at 0.0721 0.7500 0.8479; neighbours 9 Ga at 2.79–3.22 Å, 8 Tm at 3.65–4.16 Å
Tm ×8 at 0.1474 0.0095 0.3893; neighbours 10 Ga at 2.91–3.27 Å, 8 Tm at 3.57–4.59 Å
Ga ×4 at 0.5059 0.7500 0.1267; neighbours 4 Ga at 2.63–3.00 Å, 6 Tm at 2.93–3.22 Å
Ga ×4 at 0.2513 0.7500 0.1717; neighbours 5 Ga at 2.64–3.00 Å, 5 Tm at 2.79–3.06 Å
Ga ×4 at 0.2995 0.7500 0.6054; neighbours 3 Ga at 2.64 Å, 6 Tm at 2.91–3.27 Å
Ga ×8 at 0.4088 0.9484 0.3738; neighbours 4 Ga at 2.63–2.86 Å, 6 Tm at 2.89–3.17 Å
Volume 159.6 Å³ per formula unit, formation energy -0.722 eV/atom

---

Li2CaSn
Space group Fm-3m (No. 225), 16 atoms in the conventional cell
Cell: a = 6.879 Å
Li ×8 at 0.7500 0.2500 0.2500; neighbours 4 Ca at 2.98 Å, 4 Sn at 2.98 Å
Ca ×4 at 0.0000 0.0000 0.0000; neighbours 8 Li at 2.98 Å, 6 Sn at 3.44 Å
Sn ×4 at 0.5000 0.5000 0.5000; neighbours 8 Li at 2.98 Å, 6 Ca at 3.44 Å
Volume 81.4 Å³ per formula unit, formation energy -0.551 eV/atom
Same arrangement of atoms: Be2PtAg, TbTmHg2, PrDyIn2, YCdHg2

---

CaPbI4
Space group P2_1/c (No. 14), 24 atoms in the conventional cell
Cell: a = 7.926 Å, b = 7.844 Å, c = 15.635 Å, β = 92.87 °
Ca ×4 at 0.0654 0.2705 0.0976; neighbours 7 I at 3.08–3.32 Å
Pb ×4 at 0.3877 0.3979 0.3654; neighbours 6 I at 3.06–3.43 Å
I ×4 at 0.4427 0.2541 0.1802; neighbours 2 Pb at 3.16–3.20 Å, 1 Ca at 3.20 Å
I ×4 at 0.2247 0.9123 0.0263; neighbours 2 Pb at 3.25–3.43 Å, 2 Ca at 3.26–3.30 Å
I ×4 at 0.2243 0.0593 0.4437; neighbours 2 Ca at 3.08–3.27 Å, 1 Pb at 3.22 Å
I ×4 at 0.0811 0.5385 0.2621; neighbours 1 Pb at 3.06 Å, 2 Ca at 3.12–3.32 Å
Volume 242.7 Å³ per formula unit, formation energy -1.173 eV/atom

---

RbO2F
Space group P1 (No. 1), 32 atoms in the conventional cell
Cell: a = 3.831 Å, b = 11.232 Å, c = 14.764 Å, α = 90.20 °, β = 90.03 °, γ = 99.49 °
Rb ×1 at 0.3166 0.4189 0.1111; neighbours 4 F at 2.71–2.76 Å, 6 O at 3.09–3.73 Å
Rb ×1 at 0.4917 0.7483 0.7606; neighbours 5 F at 2.74–2.84 Å, 4 O at 3.14–3.67 Å
Rb ×1 at 0.0013 0.7540 0.2605; neighbours 5 F at 2.73–2.86 Å, 4 O at 3.14–3.67 Å
Rb ×1 at 0.1905 0.0841 0.6107; neighbours 4 F at 2.71–2.77 Å, 5 O at 3.16–3.50 Å
Rb ×1 at 0.0100 0.7570 0.5231; neighbours 5 F at 2.73–2.87 Å, 4 O at 3.13–3.57 Å
Rb ×1 at 0.4895 0.7424 0.0232; neighbours 5 F at 2.73–2.85 Å, 4 O at 3.12–3.71 Å
Rb ×1 at 0.1457 0.0785 0.1678; neighbours 4 F at 2.72–2.75 Å, 5 O at 3.18–3.53 Å
Rb ×1 at 0.3433 0.4241 0.6718; neighbours 4 F at 2.71–2.75 Å, 6 O at 3.09–3.62 Å
O ×1 at 0.7383 0.4403 0.4890; neighbours 1 O at 1.20 Å, 3 Rb at 3.09–3.58 Å
O ×1 at 0.1589 0.2382 0.4246; neighbours 1 O at 1.21 Å, 1 Rb at 3.26 Å
O ×1 at 0.9828 0.4959 0.8850; neighbours 1 O at 1.20 Å, 4 Rb at 3.58–3.73 Å
O ×1 at 0.6714 0.0655 0.9900; neighbours 1 O at 1.21 Å, 3 Rb at 3.18–3.62 Å
O ×1 at 0.9176 0.4412 0.2925; neighbours 1 O at 1.20 Å, 3 Rb at 3.11–3.51 Å
O ×1 at 0.3430 0.2615 0.8519; neighbours 1 O at 1.21 Å, 1 Rb at 3.23 Å
O ×1 at 0.4903 0.9969 0.4004; neighbours 1 O at 1.20 Å, 3 Rb at 3.50–3.67 Å
O ×1 at 0.7096 0.0693 0.7896; neighbours 1 O at 1.21 Å, 3 Rb at 3.21–3.59 Å
O ×1 at 0.3916 0.0039 0.9716; neighbours 1 O at 1.21 Å, 2 Rb at 3.12–3.20 Å
O ×1 at 0.2256 0.2597 0.9277; neighbours 1 O at 1.21 Å, 1 Rb at 3.23 Å
O ×1 at 0.9217 0.0043 0.8068; neighbours 1 O at 1.21 Å, 2 Rb at 3.14–3.16 Å
O ×1 at 0.0456 0.4851 0.4842; neighbours 1 O at 1.20 Å, 2 Rb at 3.12–3.13 Å
O ×1 at 0.7914 0.9889 0.3824; neighbours 1 O at 1.20 Å, 3 Rb at 3.39–3.54 Å
O ×1 at 0.2987 0.2375 0.3515; neighbours 1 O at 1.21 Å, 1 Rb at 3.24 Å
O ×1 at 0.6534 0.4858 0.2984; neighbours 1 O at 1.20 Å, 2 Rb at 3.09–3.14 Å
O ×1 at 0.6841 0.5135 0.8946; neighbours 1 O at 1.20 Å, 4 Rb at 3.37–3.62 Å
F ×1 at 0.9245 0.6010 0.6731; neighbours 5 Rb at 2.73–2.84 Å
F ×1 at 0.7309 0.2495 0.1414; neighbours 4 Rb at 2.71–2.73 Å
F ×1 at 0.7674 0.2546 0.6396; neighbours 4 Rb at 2.71–2.74 Å
F ×1 at 0.5647 0.9017 0.1722; neighbours 5 Rb at 2.73–2.86 Å
F ×1 at 0.9103 0.5957 0.1101; neighbours 5 Rb at 2.72–2.85 Å
F ×1 at 0.0017 0.7668 0.8924; neighbours 4 Rb at 2.73 Å
F ×1 at 0.4927 0.7296 0.3919; neighbours 4 Rb at 2.73–2.75 Å
F ×1 at 0.5950 0.9064 0.6106; neighbours 5 Rb at 2.72–2.87 Å
Volume 78.3 Å³ per formula unit, formation energy -1.392 eV/atom

---

Li4H3ClO3
Space group P2_1/m (No. 11), 22 atoms in the conventional cell
Cell: a = 5.338 Å, b = 7.308 Å, c = 6.149 Å, β = 93.71 °
Li ×2 at 0.4302 0.7500 0.0830; neighbours 3 O at 1.94 Å, 1 Cl at 2.50 Å
Li ×2 at 0.1081 0.7500 0.3314; neighbours 3 O at 1.92–1.94 Å, 1 Cl at 2.38 Å
Li ×4 at 0.8527 0.5161 0.1437; neighbours 3 O at 1.92–1.94 Å, 1 Cl at 2.45 Å
H ×2 at 0.6674 0.7500 0.3869; neighbours 1 O at 0.96 Å
H ×4 at 0.6868 0.5394 0.7622; neighbours 1 O at 0.96 Å
Cl ×2 at 0.3262 0.7500 0.6812; neighbours 4 Li at 2.38–2.50 Å
O ×2 at 0.7504 0.7500 0.2525; neighbours 1 H at 0.96 Å, 4 Li at 1.93–1.94 Å
O ×4 at 0.2138 0.5497 0.1563; neighbours 1 H at 0.96 Å, 4 Li at 1.92–1.94 Å
Volume 119.7 Å³ per formula unit, formation energy -1.815 eV/atom